Relaxed crystal structure (computed, from a machine-learned potential, ±1.2 kcal/mol per atom)

Mg9Si5
Space group P6_3/m (No. 176), 28 atoms in the conventional cell
Cell: a = 7.131 Å, c = 12.241 Å
Mg ×12 at 0.5952 0.6790 0.5832; neighbours 4 Si at 2.65–2.77 Å, 8 Mg at 3.01–3.33 Å
Mg ×6 at 0.6532 0.7252 0.2500; neighbours 5 Si at 2.84–2.90 Å, 6 Mg at 3.20–3.24 Å
Si ×4 at 0.0000 0.0000 0.3980; neighbours 1 Si at 2.50 Å, 6 Mg at 2.65–2.90 Å
Si ×2 at 0.6667 0.3333 0.2500; neighbours 9 Mg at 2.74–2.84 Å
Si ×4 at 0.3333 0.6667 0.0870; neighbours 9 Mg at 2.76–2.90 Å
Volume 269.5 Å³ per formula unit, formation energy -45 kcal/mol


C8H24N2O4S
Space group P4_2/nmc (No. 137), 78 atoms in the conventional cell, origin choice 2
Cell: a = 7.414 Å, c = 10.862 Å
H ×16 at 0.8708 0.5925 0.5778; neighbours 1 C at 1.09 Å
H ×8 at 0.7500 0.4678 0.4619; neighbours 1 C at 1.09 Å
H ×16 at 0.5902 0.8711 0.3057; neighbours 1 C at 1.09 Å
H ×8 at 0.4696 0.7500 0.4232; neighbours 1 C at 1.09 Å
C ×8 at 0.7500 0.5862 0.5212; neighbours 3 H at 1.09 Å, 1 N at 1.49 Å
C ×8 at 0.5862 0.7500 0.3623; neighbours 3 H at 1.09 Å, 1 N at 1.49 Å
S ×2 at 0.7500 0.2500 0.2500; neighbours 4 O at 1.48 Å
N ×4 at 0.7500 0.7500 0.4415; neighbours 4 C at 1.49 Å
O ×8 at 0.5870 0.2500 0.3286; neighbours 1 S at 1.48 Å
Volume 298.5 Å³ per formula unit, formation energy -341 kcal/mol